Crystal structures (calculated, machine-learned potential, ±0.05 eV per atom)

Pb2ZrO6
Space group P2_1 (No. 4), 36 atoms in the conventional cell
Cell: a = 8.456 Å, b = 5.848 Å, c = 10.679 Å, β = 94.13 °
Zr ×2 at 0.2352 0.7311 0.8294
Zr ×2 at 0.7462 0.7828 0.3588
Pb ×2 at 0.3969 0.0047 0.0916
Pb ×2 at 0.0196 0.6506 0.0999
Pb ×2 at 0.9005 0.5628 0.6949
Pb ×2 at 0.5219 0.7724 0.6190
O ×2 at 0.6785 0.7507 0.7734
O ×2 at 0.6063 0.9649 0.2247
O ×2 at 0.3539 0.9678 0.7087
O ×2 at 0.2214 0.8210 0.1918
O ×2 at 0.8857 0.9792 0.0526
O ×2 at 0.2135 0.0183 0.9436
O ×2 at 0.9582 0.7260 0.2923
O ×2 at 0.5829 0.9882 0.4727
O ×2 at 0.4288 0.7213 0.9730
O ×2 at 0.9934 0.8172 0.8163
O ×2 at 0.7562 0.6346 0.5354
O ×2 at 0.1414 0.6084 0.6475
Volume 131.7 Å³ per formula unit, formation energy -15.29 eV per formula unit

---

Nd2CuIn3
Space group P3m1 (No. 156), 6 atoms in the conventional cell
Cell: a = 4.717 Å, c = 7.580 Å
Nd ×1 at 0.0000 0.0000 0.7278
Nd ×1 at 0.0000 0.0000 0.2627
In ×1 at 0.3333 0.6667 0.4820
In ×1 at 0.3333 0.6667 0.0455
In ×1 at 0.6667 0.3333 0.9419
Cu ×1 at 0.6667 0.3333 0.5401
Volume 146.1 Å³ per formula unit, formation energy -3.46 eV per formula unit

---

SrCuV2O7
Space group Pnma (No. 62), 44 atoms in the conventional cell
Cell: a = 14.380 Å, b = 5.456 Å, c = 7.420 Å
Sr ×4 at 0.2007 0.2500 0.1213
V ×4 at 0.3872 0.2500 0.8569
V ×4 at 0.4104 0.2500 0.3869
Cu ×4 at 0.1387 0.2500 0.6113
O ×4 at 0.4937 0.2500 0.9263
O ×4 at 0.3673 0.2500 0.6181
O ×8 at 0.6729 0.0017 0.0645
O ×8 at 0.8578 0.5005 0.2043
O ×4 at 0.0245 0.2500 0.1332
Volume 145.5 Å³ per formula unit, formation energy -26.14 eV per formula unit

---

NdNiGa2
Space group Cmmm (No. 65), 16 atoms in the conventional cell
Cell: a = 4.170 Å, b = 17.432 Å, c = 4.100 Å
Nd ×4 at 0.5000 0.3582 0.0000
Ga ×2 at 0.0000 0.0000 0.5000
Ga ×4 at 0.5000 0.2092 0.5000
Ga ×2 at 0.5000 0.0000 0.0000
Ni ×4 at 0.5000 0.0733 0.5000
Volume 74.5 Å³ per formula unit, formation energy -2.86 eV per formula unit


Crystal structure (±3 kJ/mol per atom)

### Pb5Zr3Ti2O15
Space group Cm (No. 8), 50 atoms in the conventional cell
Cell: a = 17.228 Å, b = 5.739 Å, c = 7.134 Å, β = 105.76 °
Zr ×2; neighbours 6 O at 2.00–2.21 Å
Zr ×2; neighbours 6 O at 2.02–2.25 Å
Zr ×2; neighbours 6 O at 2.01–2.22 Å
Ti ×2; neighbours 6 O at 1.87–2.10 Å
Ti ×2; neighbours 6 O at 1.85–2.21 Å
Pb ×2; neighbours 9 O at 2.43–2.94 Å
Pb ×2; neighbours 9 O at 2.40–3.07 Å
Pb ×2; neighbours 7 O at 2.42–2.91 Å
Pb ×2; neighbours 7 O at 2.37–2.95 Å
Pb ×2; neighbours 9 O at 2.40–3.02 Å
O ×4; neighbours 1 Ti at 1.85 Å, 1 Zr at 2.21 Å, 2 Pb at 2.42–2.89 Å
O ×4; neighbours 2 Zr at 2.00–2.13 Å, 3 Pb at 2.43–3.07 Å
O ×4; neighbours 2 Zr at 2.02–2.12 Å, 2 Pb at 2.46–2.84 Å
O ×4; neighbours 1 Zr at 2.04 Å, 1 Ti at 2.10 Å, 3 Pb at 2.43–2.81 Å
O ×4; neighbours 2 Ti at 1.90–2.21 Å, 3 Pb at 2.40–2.81 Å
O ×2; neighbours 2 Zr at 2.01–2.13 Å, 3 Pb at 2.47–2.95 Å
O ×2; neighbours 1 Ti at 1.87 Å, 1 Zr at 2.25 Å, 3 Pb at 2.37–2.93 Å
O ×2; neighbours 1 Ti at 1.87 Å, 1 Zr at 2.22 Å, 3 Pb at 2.40–2.94 Å
O ×2; neighbours 1 Zr at 2.02 Å, 1 Ti at 2.06 Å, 3 Pb at 2.47–2.91 Å
O ×2; neighbours 1 Zr at 2.03 Å, 1 Ti at 2.05 Å, 3 Pb at 2.46–2.91 Å
Volume 339.4 Å³ per formula unit, formation energy −6242 kJ/mol


Zr5JPb3, J = Al, Ga and In, space group P6_3/mcm (No. 193) (±1.2 kcal/mol per atom)

| compound | a (Å) | c (Å) | volume per formula unit (Å³) | J–Zr distance (Å) | formation energy from the elements (kcal/mol) |
| --- | --- | --- | --- | --- | --- |
| Zr5AlPb3 | 8.721 | 5.898 | 194.3 | 2.76 | -106 |
| Zr5GaPb3 | 8.700 | 5.900 | 193.4 | 2.73 | -120 |
| Zr5InPb3 | 8.796 | 5.958 | 199.6 | 2.87 | -97 |


Polymorphs of Pb4Zr3TiO12 (±7 meV/atom)

A) C2, 275.3 Å³ per formula unit, energy above the lowest 2 meV/atom; a = 9.971 Å, b = 5.842 Å, c = 9.982 Å, β = 108.7 °
   Zr: 6 O at 1.99–2.26 Å
   Ti: 6 O at 1.84–2.15 Å
   Pb: 7 to 8 O at 2.38–3.07 Å
   O: 0 to 1 Ti at 1.84–2.15 Å, 1 to 2 Zr at 1.99–2.26 Å, 2 to 3 Pb at 2.38–3.07 Å
B) P1, 276.1 Å³ per formula unit, energy above the lowest 3 meV/atom; a = 5.778 Å, b = 5.821 Å, c = 10.021 Å, α = 106.7 °, β = 90.0 °, γ = 119.8 °
   Zr: 6 O at 2.01–2.23 Å
   Ti: 6 O at 1.88–2.11 Å
   Pb: 7 to 9 O at 2.40–3.07 Å
   O: 0 to 1 Ti at 1.88–2.11 Å, 1 to 2 Zr at 2.01–2.23 Å, 2 to 3 Pb at 2.40–3.07 Å
C) Pm, 279.2 Å³ per formula unit, energy above the lowest 0 meV/atom; a = 4.183 Å, b = 11.550 Å, c = 5.780 Å, β = 90.8 °
   Zr: 6 O at 2.01–2.20 Å
   Ti: 6 O at 1.77–2.42 Å
   Pb: 7 to 9 O at 2.36–3.08 Å
   O: 0 to 2 Zr at 2.01–2.20 Å, 2 to 3 Pb at 2.36–3.08 Å, 0 to 2 Ti at 1.77–2.42 Å